# Crystal structures (computed, from a machine-learned potential, ±0.7 kcal/mol per atom)

Na3InGe3P6O24
Space group P1 (No. 1), 111 atoms in the conventional cell
Cell: a = 8.287 Å, b = 8.345 Å, c = 21.519 Å, α = 90.21 °, β = 90.04 °, γ = 119.75 °
Na: neighbours 6 to 8 O at 2.17–2.95 Å
In: neighbours 6 O at 2.02–2.19 Å
Ge: neighbours 6 O at 1.80–1.93 Å
P: neighbours 4 O at 1.49–1.56 Å
O: neighbours 1 P at 1.49–1.56 Å, 0 to 1 In at 2.02–2.19 Å, 0 to 2 Na at 2.17–2.95 Å, 0 to 1 Ge at 1.80–1.93 Å
Volume 430.7 Å³ per formula unit, formation energy -2013 kcal/mol

Na5In3GeP6O24
Space group P1 (No. 1), 117 atoms in the conventional cell
Cell: a = 8.740 Å, b = 8.750 Å, c = 21.785 Å, α = 89.57 °, β = 89.86 °, γ = 60.05 °
Na: neighbours 6 to 9 O at 2.25–3.03 Å
In: neighbours 6 O at 2.02–2.22 Å
Ge: neighbours 6 O at 1.82–1.94 Å
P: neighbours 4 O at 1.50–1.59 Å
O: neighbours 1 P at 1.50–1.59 Å, 0 to 1 In at 2.02–2.22 Å, 0 to 3 Na at 2.25–3.03 Å, 0 to 1 Ge at 1.82–1.94 Å
Volume 481.1 Å³ per formula unit, formation energy -2163 kcal/mol

---

### Na3In2Ge2P5SO24
Space group P1 (No. 1), 111 atoms in the conventional cell
Cell: a = 8.433 Å, b = 8.446 Å, c = 21.629 Å, α = 90.07 °, β = 90.23 °, γ = 119.59 °
Na: neighbours 6 to 8 O at 2.18–3.05 Å
In: neighbours 6 O at 2.04–2.18 Å
Ge: neighbours 6 O at 1.80–2.14 Å
P: neighbours 4 O at 1.49–1.57 Å
S: neighbours 4 O at 1.45–1.49 Å
O: neighbours 0 to 1 S at 1.45–1.49 Å, 0 to 1 Ge at 1.80–2.14 Å, 0 to 1 P at 1.49–1.57 Å, 0 to 2 Na at 2.18–3.05 Å, 0 to 1 In at 2.04–2.18 Å
Volume 446.5 Å³ per formula unit, formation energy -1939 kcal/mol

### NaIn2Ge2P3S3O24
Space group P1 (No. 1), 105 atoms in the conventional cell
Cell: a = 8.083 Å, b = 8.126 Å, c = 22.641 Å, α = 89.64 °, β = 89.85 °, γ = 60.31 °
Na: neighbours 7 to 8 O at 2.30–3.04 Å
In: neighbours 6 O at 2.04–2.23 Å
Ge: neighbours 6 O at 1.76–1.99 Å
P: neighbours 4 O at 1.50–1.56 Å
S: neighbours 4 O at 1.45–1.51 Å
O: neighbours 0 to 1 P at 1.50–1.56 Å, 0 to 1 Ge at 1.76–1.99 Å, 0 to 1 S at 1.45–1.51 Å, 0 to 1 Na at 2.30–3.04 Å, 0 to 1 In at 2.04–2.23 Å
Volume 430.6 Å³ per formula unit, formation energy -1610 kcal/mol